## Relaxed crystal structure (computed, ±5 kJ/mol per atom)

### MgIrN2
Space group I-42d (No. 122), 16 atoms in the conventional cell
Cell: a = 4.620 Å, c = 9.412 Å
Mg ×4 at 0.0000 0.5000 0.2500
Ir ×4 at 0.5000 0.0000 0.2500
N ×8 at 0.7500 0.2283 0.3750
Volume 50.2 Å³ per formula unit, formation energy 95 kJ/mol

## Relaxed crystal structures (±0.07 eV/atom)

### ZnV2P2O10
Space group Fdd2 (No. 43), 120 atoms in the conventional cell
Cell: a = 11.139 Å, b = 15.924 Å, c = 7.052 Å
V ×16; neighbours 6 O at 1.61–2.09 Å
Zn ×8; neighbours 4 O at 2.17–2.23 Å
P ×16; neighbours 4 O at 1.52–1.56 Å
O ×16; neighbours 1 P at 1.52 Å, 1 V at 1.96 Å
O ×16; neighbours 2 V at 1.61–2.01 Å
O ×16; neighbours 1 P at 1.56 Å, 1 V at 2.09 Å, 1 Zn at 2.17 Å
O ×16; neighbours 1 P at 1.52 Å, 1 V at 1.96 Å
O ×16; neighbours 1 P at 1.55 Å, 1 V at 2.05 Å, 1 Zn at 2.23 Å
Volume 156.4 Å³ per formula unit, formation energy -2.413 eV/atom

### Ba2CuS2Cl2
Space group I4/mmm (No. 139), 14 atoms in the conventional cell
Cell: a = 4.783 Å, c = 15.262 Å
Ba ×4; neighbours 5 S at 3.03–3.39 Å, 4 Cl at 3.26 Å
Cu ×2; neighbours 2 S at 2.39 Å, 4 Cl at 2.39 Å
S ×4; neighbours 1 Cu at 2.39 Å, 5 Ba at 3.03–3.39 Å
Cl ×4; neighbours 2 Cu at 2.39 Å, 4 Ba at 3.26 Å
Volume 174.6 Å³ per formula unit, formation energy -1.829 eV/atom

### CoC6N6
Space group P-31m (No. 162), 13 atoms in the conventional cell
Cell: a = 6.094 Å, c = 4.844 Å
Co ×1; neighbours 6 C at 1.90 Å
C ×6; neighbours 1 N at 1.17 Å, 1 Co at 1.90 Å
N ×6; neighbours 1 C at 1.17 Å
Volume 155.9 Å³ per formula unit, formation energy 1.277 eV/atom

### PuGa3
Space group P6_3/mmc (No. 194), 8 atoms in the conventional cell
Cell: a = 6.224 Å, c = 4.517 Å
Pu ×2; neighbours 12 Ga at 3.00–3.12 Å, 8 Pu at 4.24–4.52 Å
Ga ×6; neighbours 6 Ga at 2.78–2.81 Å, 4 Pu at 3.00–3.12 Å
Volume 75.8 Å³ per formula unit, formation energy -0.542 eV/atom

### LaEuCd2
Space group Fm-3m (No. 225), 16 atoms in the conventional cell
Cell: a = 7.821 Å
La ×4; neighbours 8 Cd at 3.39 Å, 6 Eu at 3.91 Å
Eu ×4; neighbours 8 Cd at 3.39 Å, 6 La at 3.91 Å
Cd ×8; neighbours 4 Eu at 3.39 Å, 4 La at 3.39 Å
Volume 119.6 Å³ per formula unit, formation energy -0.340 eV/atom

### Pt3Ge2
Space group Cmcm (No. 63), 20 atoms in the conventional cell
Cell: a = 3.424 Å, b = 12.137 Å, c = 7.584 Å
Ge ×4; neighbours 8 Pt at 2.59–2.63 Å
Ge ×4; neighbours 7 Pt at 2.53–2.54 Å
Pt ×4; neighbours 5 Ge at 2.53–2.59 Å, 4 Pt at 2.77–2.80 Å
Pt ×8; neighbours 5 Ge at 2.54–2.63 Å, 5 Pt at 2.77–2.91 Å
Volume 78.8 Å³ per formula unit, formation energy -0.405 eV/atom